## Polymorphs of In3AsSe3 (computed, ±5 kJ/mol)

A) Pmn2_1, 199.4 Å³ per formula unit, energy above the lowest 0.0 kJ/mol; a = 4.132 Å, b = 16.447 Å, c = 5.868 Å
   In (0.000, 0.066, 0.494): 4 Se at 2.51–2.64 Å
   In (0.500, 0.700, 0.996): 3 Se at 2.52–2.64 Å, 1 As at 2.61 Å
   In (0.000, 0.567, 0.488): 3 As at 2.58 Å, 1 Se at 2.60 Å
   As (0.500, 0.567, 0.752): 4 In at 2.58–2.61 Å
   Se (0.000, 0.183, 0.220): 2 In at 2.51 Å
   Se (0.500, 0.072, 0.774): 3 In at 2.61–2.64 Å
   Se (0.000, 0.705, 0.275): 3 In at 2.60–2.64 Å
B) Cm, 199.8 Å³ per formula unit, energy above the lowest 0.1 kJ/mol; a = 13.729 Å, b = 4.123 Å, c = 7.174 Å, β = 100.2 °
   In (0.750, 0.500, 0.754): 1 As at 2.58 Å, 3 Se at 2.60–2.61 Å
   In (0.509, 0.000, 0.485): 3 Se at 2.51–2.65 Å, 1 As at 2.62 Å
   In (0.738, 0.000, 0.248): 2 Se at 2.51–2.64 Å, 2 As at 2.60 Å
   As (0.816, 0.500, 0.439): 4 In at 2.58–2.62 Å
   Se (0.552, 0.000, 0.158): 2 In at 2.51 Å
   Se (0.827, 0.000, 0.951): 3 In at 2.61–2.64 Å
   Se (0.558, 0.500, 0.715): 3 In at 2.60–2.65 Å